## A4Sb3 (I-43d), A = La, Pr, Nd, Gd and Ho (calculated, ±5 kJ/mol per atom)

- La4Sb3: a 9.614 Å, A–Sb distance 3.20 Å, formation energy from the elements -882 kJ/mol
- Pr4Sb3: a 9.407 Å, A–Sb distance 3.14 Å, formation energy from the elements -874 kJ/mol
- Nd4Sb3: a 9.355 Å, A–Sb distance 3.13 Å, formation energy from the elements -876 kJ/mol
- Gd4Sb3: a 9.185 Å, A–Sb distance 3.08 Å, formation energy from the elements -844 kJ/mol
- Ho4Sb3: a 9.050 Å, A–Sb distance 3.04 Å, formation energy from the elements -809 kJ/mol

* * *

## A5Ru19P12 (P-62m), A = Pr, Nd, Sm, Gd and Tb (±0.05 eV per atom)

compound	a (Å)	c (Å)	volume per formula unit (Å³)	A–P distance (Å)	formation energy (eV per formula unit)
Pr5Ru19P12	12.530	3.971	540.0	2.99	-30.81
Nd5Ru19P12	12.515	3.965	537.8	2.98	-30.87
Sm5Ru19P12	12.480	3.955	533.4	2.97	-31.03
Gd5Ru19P12	12.459	3.947	530.6	2.96	-30.96
Tb5Ru19P12	12.440	3.938	527.7	2.95	-31.26